# Relaxed crystal structures (computed, ±0.03 eV/atom)

Mg2NiTi3S8
Space group R-3m (No. 166), 42 atoms in the conventional cell
Cell: a = 7.173 Å, c = 17.983 Å
Mg ×6; neighbours 4 S at 2.38–2.42 Å
Ti ×9; neighbours 6 S at 2.46–2.48 Å
Ni ×3; neighbours 6 S at 2.44 Å
S ×6; neighbours 1 Mg at 2.42 Å, 3 Ti at 2.48 Å
S ×18; neighbours 1 Mg at 2.38 Å, 1 Ni at 2.44 Å, 2 Ti at 2.46 Å
Volume 267.1 Å³ per formula unit, formation energy -1.353 eV/atom
Same arrangement of atoms: Mg2LuMo3S8, Mg2Dy3VS8, Ag2CdSn3S8, Mg2CoCr3S8

Mg2NiV3S8
Space group R-3m (No. 166), 42 atoms in the conventional cell
Cell: a = 7.132 Å, c = 17.687 Å
Mg ×6; neighbours 4 S at 2.39 Å
V ×9; neighbours 6 S at 2.43 Å
Ni ×3; neighbours 6 S at 2.40 Å
S ×6; neighbours 1 Mg at 2.41 Å, 3 V at 2.44 Å
S ×18; neighbours 1 Mg at 2.39 Å, 1 Ni at 2.40 Å, 2 V at 2.43 Å
Volume 259.9 Å³ per formula unit, formation energy -1.063 eV/atom
Same arrangement of atoms: Li2Cr3SbO8, Mg2Sm3MoS8, Mg2CoV3S8, Mg2Sc3CrS8

Mg2Ni3VS8
Space group R-3m (No. 166), 42 atoms in the conventional cell
Cell: a = 7.046 Å, c = 17.286 Å
Mg ×6; neighbours 4 S at 2.40–2.42 Å
V ×3; neighbours 6 S at 2.39 Å
Ni ×9; neighbours 6 S at 2.33–2.36 Å
S ×18; neighbours 2 Ni at 2.36 Å, 1 V at 2.39 Å, 1 Mg at 2.40 Å
S ×6; neighbours 3 Ni at 2.33 Å, 1 Mg at 2.42 Å
Volume 247.8 Å³ per formula unit, formation energy -0.773 eV/atom
Same arrangement of atoms: Mg2Sc3CrS8, Li2Cr3SbO8, Li2Fe3BiO8, Mg2LuTi3S8